## Relaxed crystal structure (computed, from a machine-learned potential, ±0.03 eV/atom)

LiFeSi2O6
Space group P2_1/c (No. 14), 40 atoms in the conventional cell
Cell: a = 9.219 Å, b = 8.653 Å, c = 5.235 Å, β = 102.37 °
Li ×4 at 0.2493 0.9952 0.0160
Fe ×4 at 0.2502 0.3524 0.0180
Si ×4 at 0.9516 0.3389 0.2325
Si ×4 at 0.5495 0.3383 0.7997
O ×4 at 0.6236 0.5018 0.7639
O ×4 at 0.6051 0.2180 0.6014
O ×4 at 0.1097 0.7692 0.0217
O ×4 at 0.3677 0.1656 0.2352
O ×4 at 0.8672 0.6674 0.7004
O ×4 at 0.1159 0.0092 0.3047
Volume 102.0 Å³ per formula unit, formation energy -2.727 eV/atom


## Relaxed crystal structures

### Mo2WTe2Se4
Space group P3m1 (No. 156), 9 atoms in the conventional cell
Cell: a = 3.353 Å, c = 29.023 Å
Te ×1 at 0.0000 0.0000 0.5109; neighbours 3 W at 2.69 Å
Te ×1 at 0.0000 0.0000 0.6398; neighbours 3 W at 2.69 Å
Mo ×1 at 0.6667 0.3333 0.1229; neighbours 6 Se at 2.54 Å
Mo ×1 at 0.0000 0.0000 0.3426; neighbours 6 Se at 2.54 Å
W ×1 at 0.6667 0.3333 0.5755; neighbours 6 Te at 2.69 Å, 6 W at 3.35 Å
Se ×1 at 0.6667 0.3333 0.3991; neighbours 3 Mo at 2.54 Å
Se ×1 at 0.0000 0.0000 0.0665; neighbours 3 Mo at 2.54 Å
Se ×1 at 0.0000 0.0000 0.1795; neighbours 3 Mo at 2.54 Å
Se ×1 at 0.6667 0.3333 0.2861; neighbours 3 Mo at 2.54 Å
Volume 282.6 Å³ per formula unit, formation energy −0.496 eV/atom

---

### MgCo2Fe4O12
Space group P2/m (No. 10), 19 atoms in the conventional cell
Cell: a = 4.658 Å, b = 8.298 Å, c = 4.795 Å, β = 92.07 °
Mg ×1 at 0.5000 0.0000 0.0000; neighbours 6 O at 1.91–2.04 Å
Fe ×2 at 0.0000 0.3324 0.0000; neighbours 6 O at 1.85–2.06 Å
Fe ×2 at 0.5000 0.1768 0.5000; neighbours 6 O at 1.79–2.15 Å
Co ×1 at 0.0000 0.0000 0.0000; neighbours 6 O at 1.88–2.02 Å
Co ×1 at 0.5000 0.5000 0.5000; neighbours 6 O at 1.85–2.18 Å
O ×4 at 0.2156 0.1665 0.8422; neighbours 2 Fe at 1.88–2.15 Å, 1 Co at 1.88 Å, 1 Mg at 2.04 Å
O ×2 at 0.1940 0.5000 0.8347; neighbours 2 Fe at 1.85 Å, 1 Co at 2.18 Å
O ×2 at 0.7169 0.0000 0.6698; neighbours 1 Mg at 1.91 Å, 2 Fe at 1.94 Å, 1 Co at 2.02 Å
O ×4 at 0.7041 0.3331 0.6693; neighbours 2 Fe at 1.79–2.06 Å, 1 Co at 1.85 Å
Volume 185.2 Å³ per formula unit, formation energy −1.338 eV/atom